## Relaxed crystal structures (calculated, machine-learned potential, ±0.05 eV per atom)

Ce2FeSi3
Space group P-6m2 (No. 187), 6 atoms in the conventional cell
Cell: a = 4.065 Å, c = 8.222 Å
Ce ×2 at 0.0000 0.0000 0.2440; neighbours 9 Si at 3.09–3.15 Å, 3 Fe at 3.09 Å, 8 Ce at 4.01–4.21 Å
Fe ×1 at 0.3333 0.6667 0.0000; neighbours 3 Si at 2.35 Å, 6 Ce at 3.09 Å
Si ×1 at 0.3333 0.6667 0.5000; neighbours 3 Si at 2.35 Å, 6 Ce at 3.15 Å
Si ×1 at 0.6667 0.3333 0.0000; neighbours 3 Fe at 2.35 Å, 6 Ce at 3.09 Å
Si ×1 at 0.6667 0.3333 0.5000; neighbours 3 Si at 2.35 Å, 6 Ce at 3.15 Å
Volume 117.6 Å³ per formula unit, formation energy -3.52 eV per formula unit
Same arrangement of atoms: La2CoSi3, Ce2NiGe3, Th2CuSi3

CeFe9Si4
Space group I4/mcm (No. 140), 56 atoms in the conventional cell
Cell: a = 7.898 Å, c = 11.596 Å
Ce ×4 at 0.0000 0.0000 0.2500; neighbours 16 Fe at 3.25–3.35 Å, 8 Si at 3.27 Å
Fe ×16 at 0.2018 0.0646 0.5000; neighbours 7 Fe at 2.37–3.35 Å, 4 Si at 2.49–2.55 Å, 2 Ce at 3.35 Å
Fe ×16 at 0.1195 0.6195 0.3197; neighbours 4 Si at 2.38–2.48 Å, 7 Fe at 2.48–3.33 Å, 2 Ce at 3.25 Å
Fe ×4 at 0.5000 0.0000 0.5000; neighbours 8 Fe at 2.41–2.48 Å, 4 Si at 2.42 Å
Si ×16 at 0.6762 0.1762 0.3792; neighbours 9 Fe at 2.38–2.55 Å, 2 Ce at 3.27 Å
Volume 180.8 Å³ per formula unit, formation energy -4.51 eV per formula unit
Same arrangement of atoms: CeCo9Si4, CeCo9Ge4, LaCo9Si4, LaFe9Si4

## Relaxed crystal structures (±0.05 eV/atom)

### CeFe2Si2
Space group I4/mmm (No. 139), 10 atoms in the conventional cell
Cell: a = 4.014 Å, c = 9.591 Å
Ce ×2 at 0.5000 0.5000 0.5000; neighbours 10 Si at 3.12–3.51 Å, 8 Fe at 3.13 Å, 4 Ce at 4.01 Å
Fe ×4 at 0.5000 0.0000 0.7500; neighbours 4 Si at 2.29 Å, 4 Fe at 2.84 Å, 4 Ce at 3.13 Å
Si ×4 at 0.0000 0.0000 0.6345; neighbours 4 Fe at 2.29 Å, 1 Si at 2.58 Å, 5 Ce at 3.12–3.51 Å
Volume 77.3 Å³ per formula unit, formation energy −0.642 eV/atom
Same arrangement of atoms: HoRu2P2, TbNi2Si2, EuPd2As2, PuFe2Si2

---

### CeYFe17
Space group R3m (No. 160), 57 atoms in the conventional cell
Cell: a = 8.496 Å, c = 12.451 Å
Ce ×3 at 0.0000 0.0000 0.3415; neighbours 19 Fe at 3.02–3.29 Å, 4 Y at 3.97–4.91 Å
Y ×3 at 0.0000 0.0000 0.6599; neighbours 19 Fe at 3.01–3.26 Å, 4 Ce at 3.97–4.91 Å
Fe ×9 at 0.6661 0.8331 0.4900; neighbours 9 Fe at 2.45–2.65 Å, 1 Ce at 3.07 Å, 2 Y at 3.18–3.24 Å
Fe ×9 at 0.3342 0.1671 0.5103; neighbours 9 Fe at 2.46–2.65 Å, 1 Y at 3.09 Å, 2 Ce at 3.19–3.24 Å
Fe ×18 at 0.0400 0.6671 0.6665; neighbours 11 Fe at 2.44–3.51 Å, 1 Y at 3.01 Å, 1 Ce at 3.02 Å
Fe ×9 at 0.1660 0.3321 0.8329; neighbours 10 Fe at 2.44–2.61 Å, 1 Y at 3.26 Å, 1 Ce at 3.29 Å
Fe ×3 at 0.0000 0.0000 0.0959; neighbours 13 Fe at 2.39–2.77 Å, 1 Ce at 3.06 Å
Fe ×3 at 0.0000 0.0000 0.9039; neighbours 13 Fe at 2.39–2.76 Å, 1 Y at 3.04 Å
Volume 259.4 Å³ per formula unit, formation energy 0.012 eV/atom
Same arrangement of atoms: TbNdFe17

---

### CeYFe4
Space group F-43m (No. 216), 24 atoms in the conventional cell
Cell: a = 7.334 Å
Ce ×4 at 0.2500 0.7500 0.2500; neighbours 12 Fe at 3.04 Å, 4 Y at 3.18 Å
Y ×4 at 0.5000 0.0000 0.0000; neighbours 12 Fe at 3.04 Å, 4 Ce at 3.18 Å
Fe ×16 at 0.8752 0.8752 0.1248; neighbours 6 Fe at 2.59 Å, 3 Ce at 3.04 Å, 3 Y at 3.04 Å
Volume 98.6 Å³ per formula unit, formation energy −0.045 eV/atom
Same arrangement of atoms: DyPdCu4, YbLuAl4, ErCu4Au, PrHoAl4

---

### Ce3Ga
Space group Pm-3m (No. 221), 4 atoms in the conventional cell
Cell: a = 4.738 Å
Ce ×3 at 0.5000 0.5000 0.0000; neighbours 14 Ce at 3.35–4.74 Å, 4 Ga at 3.35 Å
Ga ×1 at 0.0000 0.0000 0.0000; neighbours 12 Ce at 3.35 Å
Volume 106.3 Å³ per formula unit, formation energy −0.311 eV/atom
Same arrangement of atoms: La3Sn, Ce3Gd, Pu3Ge, TmTh3

---

### CeGa3
Space group P6_3/mmc (No. 194), 8 atoms in the conventional cell
Cell: a = 6.408 Å, c = 4.513 Å
Ce ×2 at 0.3333 0.6667 0.7500; neighbours 12 Ga at 3.08–3.21 Å, 8 Ce at 4.33–4.51 Å
Ga ×6 at 0.1445 0.2890 0.2500; neighbours 6 Ga at 2.77 Å, 4 Ce at 3.08–3.21 Å
Volume 80.2 Å³ per formula unit, formation energy −0.692 eV/atom
Same arrangement of atoms: AcAg3

---

### Ce3Ga2
Space group P4_2/mnm (No. 136), 20 atoms in the conventional cell
Cell: a = 8.378 Å, c = 7.363 Å
Ce ×4 at 0.0000 0.5000 0.2500; neighbours 4 Ga at 3.38 Å, 10 Ce at 3.54–3.68 Å
Ce ×4 at 0.3474 0.6526 0.5000; neighbours 6 Ga at 3.06–3.22 Å, 11 Ce at 3.62–4.75 Å
Ce ×4 at 0.2007 0.2007 0.5000; neighbours 6 Ga at 3.10–3.12 Å, 11 Ce at 3.54–4.76 Å
Ga ×8 at 0.1182 0.8818 0.3076; neighbours 2 Ga at 2.80–2.83 Å, 8 Ce at 3.06–3.38 Å
Volume 129.2 Å³ per formula unit, formation energy −0.521 eV/atom
Same arrangement of atoms: Tm3Al2, Tb3Al2, Dy3Al2, Lu3Al2